Crystal structures (calculated, ±0.07 eV/atom)

### Eu3Ti
Space group I4/mmm (No. 139), 8 atoms in the conventional cell
Cell: a = 5.282 Å, c = 10.093 Å
Eu ×4 at 0.0000 0.5000 0.2500
Eu ×2 at 0.0000 0.0000 0.5000
Ti ×2 at 0.0000 0.0000 0.0000
Volume 140.8 Å³ per formula unit, formation energy 0.455 eV/atom
Same arrangement of atoms: Tb3Ho, Ag3As, Zn3Sn, Cd3Ga

### BeAlB
Space group F-43m (No. 216), 12 atoms in the conventional cell
Cell: a = 4.946 Å
Be ×4 at 0.0000 0.0000 0.5000
Al ×4 at 0.5000 0.5000 0.0000
B ×4 at 0.2500 0.7500 0.7500
Volume 30.2 Å³ per formula unit, formation energy -0.105 eV/atom
Same arrangement of atoms: ScRhTe, IrCuTl, LiCaSb, LiAlSi

### HoThRu2
Space group Fm-3m (No. 225), 16 atoms in the conventional cell
Cell: a = 6.881 Å
Ho ×4 at 0.0000 0.5000 0.0000
Th ×4 at 0.0000 0.5000 0.5000
Ru ×8 at 0.7500 0.7500 0.2500
Volume 81.5 Å³ per formula unit, formation energy -0.414 eV/atom
Same arrangement of atoms: TmPt2Cd, LuTaRu2, YbPrRh2, YZrRu2

Polymorphs of EuTiO3 (±3 kJ/mol)

a) Pm-3m, 58.6 Å³ per formula unit, relative energy 1.4 kJ/mol; a = 3.884 Å
   Eu (0.000, 0.000, 0.000): 12 O at 2.75 Å
   Ti (0.500, 0.500, 0.500): 6 O at 1.94 Å
   O (0.000, 0.500, 0.500): 2 Ti at 1.94 Å, 4 Eu at 2.75 Å
b) I4/mcm, 58.4 Å³ per formula unit, relative energy 0.0 kJ/mol; a = 5.471 Å, c = 7.805 Å
   Eu (0.500, 0.000, 0.250): 12 O at 2.59–2.91 Å
   Ti (0.000, 0.000, 0.500): 6 O at 1.95 Å
   O (0.000, 0.000, 0.250): 2 Ti at 1.95 Å, 4 Eu at 2.74 Å
   O (0.221, 0.721, 0.000): 2 Ti at 1.95 Å, 4 Eu at 2.59–2.91 Å

Crystal structure (±0.03 eV per atom)

Eu2Ti2O7
Space group Fd-3m (No. 227), 88 atoms in the conventional cell, origin choice 2
Cell: a = 10.154 Å
Eu ×16 at 0.7500 0.5000 0.7500; neighbours 8 O at 2.20–2.51 Å
Ti ×16 at 0.7500 0.0000 0.7500; neighbours 6 O at 1.96 Å
O ×48 at 0.3750 0.8750 0.5774; neighbours 2 Ti at 1.96 Å, 2 Eu at 2.51 Å
O ×8 at 0.6250 0.6250 0.6250; neighbours 4 Eu at 2.20 Å
Volume 130.9 Å³ per formula unit, formation energy -37.97 eV per formula unit
Same arrangement of atoms: Pr2Ir2O7, Ho2Mn2O7, Sc2Mn2O7, Tm2Ti2O7

Polymorphs of EuTl3 (±3 kJ/mol)

1) Pm-3m, 109.3 Å³ per formula unit, energy above the lowest 1.3 kJ/mol; a = 4.781 Å
   Eu (0.000, 0.000, 0.000): 12 Tl at 3.38 Å, 6 Eu at 4.78 Å
   Tl (0.500, 0.500, 0.000): 8 Tl at 3.38 Å, 4 Eu at 3.38 Å
2) P6_3/mmc, 109.5 Å³ per formula unit, energy above the lowest 0.0 kJ/mol; a = 6.933 Å, c = 5.263 Å
   Eu (0.333, 0.667, 0.250): 12 Tl at 3.35–3.47 Å, 6 Eu at 4.79 Å
   Tl (0.840, 0.160, 0.250): 8 Tl at 3.26–3.60 Å, 4 Eu at 3.35–3.47 Å

Polymorphs of EuVO3 (±7 meV/atom)

A) P2_1/c, 56.9 Å³ per formula unit, relative energy 0 meV/atom
   Eu: 9 O at 2.30–3.15 Å
   V: 6 O at 1.97–2.04 Å
   V: 6 O at 1.97–2.05 Å
   O: 2 V at 1.97 Å, 3 Eu at 2.30–3.15 Å
   O: 2 V at 1.98–2.05 Å, 3 Eu at 2.32–2.65 Å
   O: 2 V at 1.99–2.04 Å, 3 Eu at 2.32–2.65 Å

B) Pm-3m, 55.8 Å³ per formula unit, relative energy 59 meV/atom
   Eu: 12 O at 2.70 Å
   V: 6 O at 1.91 Å
   O: 2 V at 1.91 Å, 4 Eu at 2.70 Å

Polymorphs of EuVO4

A) I4_1/amd, 82.7 Å³ per formula unit, relative energy 0 meV/atom; a = 7.219 Å, c = 6.345 Å; origin choice 2
   Eu (0.500, 0.250, 0.125): 8 O at 2.35–2.46 Å
   V (0.000, 0.250, 0.875): 4 O at 1.71 Å
   O (0.182, 0.750, 0.952): 1 V at 1.71 Å, 2 Eu at 2.35–2.46 Å
B) I4_1/a, 73.1 Å³ per formula unit, relative energy 12 meV/atom; a = 5.067 Å, c = 11.391 Å; origin choice 2
   Eu (0.500, 0.750, 0.125): 8 O at 2.40–2.41 Å
   V (0.000, 0.250, 0.125): 4 O at 1.72 Å
   O (0.748, 0.611, 0.955): 1 V at 1.72 Å, 2 Eu at 2.40–2.41 Å

Polymorphs of MgEuVO3 (±0.9 kcal/mol)

1) Imm2, 72.4 Å³ per formula unit, relative energy 0.0 kcal/mol; a = 3.230 Å, b = 4.166 Å, c = 10.764 Å
   Eu (0.500, 0.000, 0.330): 8 O at 2.60–2.67 Å
   Mg (0.500, 0.000, 0.019): 5 O at 1.99–2.08 Å
   V (0.000, 0.500, 0.149): 5 O at 1.99–2.14 Å
   O (0.000, 0.000, 0.133): 2 Mg at 2.02 Å, 2 V at 2.09 Å, 2 Eu at 2.67 Å
   O (0.000, 0.500, 0.334): 1 Mg at 1.99 Å, 1 V at 1.99 Å, 4 Eu at 2.64 Å
   O (0.500, 0.500, 0.019): 2 Mg at 2.08 Å, 2 V at 2.14 Å, 2 Eu at 2.60 Å

2) Amm2, 96.4 Å³ per formula unit, relative energy 32.0 kcal/mol; a = 4.020 Å, b = 3.355 Å, c = 14.300 Å
   Eu (0.000, 0.000, 0.132): 6 O at 2.63–2.81 Å
   Mg (0.000, 0.000, 0.886): 4 O at 2.05–2.10 Å
   V (0.500, 0.500, 0.982): 5 O at 1.86–2.01 Å
   O (0.000, 0.500, 0.974): 2 V at 2.01 Å, 2 Mg at 2.10 Å, 2 Eu at 2.81 Å
   O (0.500, 0.500, 0.112): 1 V at 1.86 Å, 4 Eu at 2.63 Å
   O (0.500, 0.000, 0.916): 2 V at 1.93 Å, 2 Mg at 2.05 Å

Polymorphs of BaEuYWO6 (±7 meV/atom)

a) F-43m, 143.4 Å³ per formula unit, relative energy 16 meV/atom; a = 8.308 Å
   Ba: 12 O at 2.94 Å
   Eu: 12 O at 2.94 Å
   Y: 6 O at 2.20 Å
   W: 6 O at 1.96 Å
   O: 1 W at 1.96 Å, 1 Y at 2.20 Å, 2 Eu at 2.94 Å, 2 Ba at 2.94 Å

b) P-1, 142.3 Å³ per formula unit, relative energy 0 meV/atom; a = 5.844 Å, b = 5.846 Å, c = 8.330 Å, α = 89.6 °, β = 89.9 °, γ = 89.7 °
   Ba: 12 O at 2.74–3.45 Å
   Eu: 12 O at 2.55–3.30 Å
   Y: 6 O at 2.18–2.26 Å
   W: 6 O at 1.93–2.00 Å
   O: 1 W at 1.93–2.00 Å, 1 Y at 2.18–2.26 Å, 2 Ba at 2.74–3.45 Å, 2 Eu at 2.55–3.30 Å

Crystal structures (±0.05 eV per atom)

BaEuSnWO6
Space group P1 (No. 1), 40 atoms in the conventional cell
Cell: a = 8.449 Å, b = 8.681 Å, c = 8.695 Å, α = 88.83 °, β = 85.31 °, γ = 84.78 °
Ba ×1; neighbours 9 O at 2.56–3.61 Å
Ba ×1; neighbours 11 O at 2.63–3.43 Å
Ba ×1; neighbours 7 O at 2.57–3.61 Å
Ba ×1; neighbours 9 O at 2.63–3.42 Å
Eu ×1; neighbours 9 O at 2.44–3.28 Å
Eu ×1; neighbours 6 O at 2.41–2.89 Å
Eu ×1; neighbours 6 O at 2.40–2.65 Å
Eu ×1; neighbours 8 O at 2.40–3.23 Å
Sn ×1; neighbours 3 O at 2.05–2.11 Å
Sn ×1; neighbours 3 O at 2.04–2.12 Å
Sn ×1; neighbours 4 O at 2.06–2.73 Å
Sn ×1; neighbours 4 O at 2.04–2.67 Å
W ×1; neighbours 6 O at 1.83–2.10 Å
W ×1; neighbours 6 O at 1.81–2.17 Å
W ×1; neighbours 6 O at 1.82–2.09 Å
W ×1; neighbours 6 O at 1.81–2.11 Å
O ×1; neighbours 1 Sn at 2.04 Å, 1 W at 2.10 Å, 1 Eu at 2.44 Å, 1 Ba at 2.64 Å
O ×1; neighbours 1 W at 2.00 Å, 1 Sn at 2.10 Å, 1 Eu at 2.49 Å, 2 Ba at 2.63–3.61 Å
O ×1; neighbours 1 W at 1.82 Å, 2 Ba at 2.69–3.29 Å, 1 Eu at 2.82 Å
O ×1; neighbours 1 Sn at 2.11 Å, 1 W at 2.11 Å, 2 Eu at 2.62–3.23 Å, 2 Ba at 2.87–2.91 Å
O ×1; neighbours 1 W at 1.84 Å, 3 Ba at 2.64–3.25 Å, 1 Sn at 2.73 Å
O ×1; neighbours 1 W at 1.82 Å, 2 Ba at 2.56 Å
O ×1; neighbours 1 W at 1.86 Å, 1 Sn at 2.67 Å, 3 Ba at 2.84–3.61 Å, 1 Eu at 2.89 Å
O ×1; neighbours 1 W at 1.83 Å, 1 Eu at 2.41 Å, 1 Ba at 2.58 Å
O ×1; neighbours 1 W at 1.83 Å, 1 Eu at 2.41 Å, 1 Ba at 2.67 Å
O ×1; neighbours 1 W at 1.86 Å, 2 Eu at 2.40–2.64 Å, 1 Ba at 2.91 Å
O ×1; neighbours 1 Sn at 2.06 Å, 1 W at 2.11 Å, 1 Eu at 2.40 Å, 1 Ba at 2.84 Å
O ×1; neighbours 1 W at 1.81 Å, 2 Eu at 2.49–2.65 Å, 1 Ba at 3.13 Å
O ×1; neighbours 1 W at 1.85 Å, 1 Eu at 2.52 Å, 2 Ba at 2.68–3.14 Å
O ×1; neighbours 1 W at 1.86 Å, 2 Eu at 2.60–2.68 Å, 1 Ba at 2.66 Å
O ×1; neighbours 1 Sn at 2.04 Å, 1 W at 2.09 Å, 1 Eu at 2.55 Å, 1 Ba at 2.63 Å
O ×1; neighbours 1 W at 1.81 Å, 1 Eu at 2.44 Å, 1 Ba at 2.79 Å
O ×1; neighbours 1 W at 1.98 Å, 1 Sn at 2.13 Å, 1 Eu at 2.49 Å, 1 Ba at 2.81 Å
O ×1; neighbours 1 W at 2.04 Å, 1 Sn at 2.12 Å, 2 Eu at 2.52–2.55 Å, 1 Ba at 3.43 Å
O ×1; neighbours 1 W at 1.95 Å, 1 Sn at 2.12 Å, 1 Eu at 2.56 Å, 1 Ba at 2.73 Å
O ×1; neighbours 1 W at 2.07 Å, 1 Sn at 2.10 Å, 2 Eu at 2.58–2.61 Å, 1 Ba at 3.26 Å
O ×1; neighbours 1 W at 2.05 Å, 1 Sn at 2.12 Å, 2 Ba at 2.66–3.00 Å
O ×1; neighbours 1 W at 1.99 Å, 1 Sn at 2.10 Å, 1 Eu at 2.54 Å, 1 Ba at 2.88 Å
O ×1; neighbours 1 W at 1.84 Å, 2 Eu at 2.56–3.24 Å, 2 Ba at 2.96–3.42 Å
O ×1; neighbours 1 Sn at 2.05 Å, 1 W at 2.17 Å, 2 Eu at 2.51–3.28 Å, 2 Ba at 2.98–3.05 Å
Volume 158.2 Å³ per formula unit, formation energy −25.74 eV per formula unit

Ta2MnTc
Space group P4/mmm (No. 123), 4 atoms in the conventional cell
Cell: a = 4.402 Å, c = 3.117 Å
Ta ×2; neighbours 4 Mn at 2.70 Å, 4 Tc at 2.70 Å, 6 Ta at 3.11 Å
Mn ×1; neighbours 8 Ta at 2.70 Å, 4 Tc at 3.11 Å, 2 Mn at 3.12 Å
Tc ×1; neighbours 8 Ta at 2.70 Å, 4 Mn at 3.11 Å, 2 Tc at 3.12 Å
Volume 60.4 Å³ per formula unit, formation energy −1.45 eV per formula unit

Polymorphs of Sr2EuWO6 (±1.5 kcal/mol)

1) Fm-3m, 145.1 Å³ per formula unit, relative energy 20.8 kcal/mol; a = 8.341 Å
   Sr (0.250, 0.750, 0.250): 12 O at 2.95 Å
   Eu (0.000, 0.500, 0.000): 6 O at 2.23 Å
   W (0.000, 0.000, 0.000): 6 O at 1.94 Å
   O (0.767, 0.000, 0.000): 1 W at 1.94 Å, 1 Eu at 2.23 Å, 4 Sr at 2.95 Å
2) Pn-3, 146.1 Å³ per formula unit, relative energy 10.2 kcal/mol; a = 8.361 Å; origin choice 2
   Sr (0.250, 0.250, 0.250): 12 O at 2.95 Å
   Sr (0.750, 0.750, 0.250): 8 O at 2.49–3.05 Å
   Eu (0.500, 0.500, 0.500): 6 O at 2.36 Å
   W (0.000, 0.000, 0.000): 6 O at 1.93 Å
   O (0.964, 0.045, 0.223): 1 W at 1.93 Å, 1 Eu at 2.36 Å, 3 Sr at 2.49–3.05 Å
3) P2_1/c, 144.7 Å³ per formula unit, relative energy 0.0 kcal/mol; a = 5.793 Å, b = 6.026 Å, c = 10.110 Å, β = 124.9 °
   Sr (0.760, 0.448, 0.246): 8 O at 2.47–3.03 Å
   Eu (0.500, 0.500, 0.500): 6 O at 2.40–2.44 Å
   W (0.000, 0.000, 0.500): 6 O at 1.92–1.94 Å
   O (0.775, 0.825, 0.545): 1 W at 1.92 Å, 1 Eu at 2.40 Å, 3 Sr at 2.49–2.90 Å
   O (0.894, 0.265, 0.562): 1 W at 1.94 Å, 1 Eu at 2.44 Å, 3 Sr at 2.51–3.03 Å
   O (0.680, 0.044, 0.281): 1 W at 1.93 Å, 1 Eu at 2.41 Å, 2 Sr at 2.47–2.54 Å